K2ATmCl6, A = Li, Na and Rb, space group Fm-3m (No. 225) (computed, ±0.7 kcal/mol per atom)

compound   a (Å)   volume per formula unit (Å³)  formation energy (kcal/mol)
K2LiTmCl6  10.117  258.9                         -552
K2NaTmCl6  10.439  284.4                         -550
K2RbTmCl6  11.183  349.6                         -539